# Average Zn voltages between lowest structures, 0 K (computed, from a machine-learned potential, ±0.12 V)

composition without Zn  step                          Zn per unit of it  voltage against Zn metal (V)
BaBiF7                  BaBiF7 to BaZnBiF7            0 to 1             2.99
BaMoF7                  BaMoF7 to BaZnMoF7            0 to 1             1.66
Ba2CuFe2F14             Ba2CuFe2F14 to Ba2ZnCuFe2F14  0 to 1             4.26


Ti2N: step Ti2N to ZnTi2N; Zn per unit of it 0 to 1; voltage against Zn metal 0.16 V. Ti3N: step Ti3N to ZnTi3N; Zn per unit of it 0 to 1; voltage against Zn metal 0.36 V. Ti3N: step ZnTi3N to Zn3Ti3N; Zn per unit of it 1 to 3; voltage against Zn metal 0.12 V. Zr3N: step Zr3N to ZnZr3N; Zn per unit of it 0 to 1; voltage against Zn metal 0.46 V. Zr3N: step ZnZr3N to Zn3Zr3N; Zn per unit of it 1 to 3; voltage against Zn metal 0.20 V. Ag2Mo3O12: step Ag2Mo3O12 to Ag2Zn2Mo3O12; Zn per unit of it 0 to 2; voltage against Zn metal 1.97 V.


composition without Zn: LiV3O8
step: LiV3O8 to LiZn2V3O8
Zn per unit of it: 0 to 2
voltage against Zn metal (V): 1.02